# Crystal structures (calculated, ±0.05 eV/atom)

La2Ni5B4
Space group C2/m (No. 12), 22 atoms in the conventional cell
Cell: a = 9.778 Å, b = 5.145 Å, c = 6.799 Å, β = 124.91 °
La ×4 at 0.2269 0.5000 0.6477; neighbours 7 B at 2.89–3.62 Å, 11 Ni at 2.95–3.35 Å, 6 La at 3.45–5.14 Å
Ni ×8 at 0.0769 0.7483 0.8730; neighbours 4 B at 2.03–2.22 Å, 5 Ni at 2.55–2.87 Å, 4 La at 2.95–3.31 Å
Ni ×2 at 0.0000 0.0000 0.5000; neighbours 2 B at 2.07 Å, 4 Ni at 2.55 Å, 6 La at 3.16–3.35 Å
B ×4 at 0.5970 0.0000 0.1356; neighbours 2 B at 1.68–1.73 Å, 4 Ni at 2.10 Å, 3 La at 2.95–2.97 Å
B ×4 at 0.2220 0.0000 0.8388; neighbours 1 B at 1.68 Å, 5 Ni at 2.03–2.22 Å, 4 La at 2.89–3.62 Å
Volume 140.2 Å³ per formula unit, formation energy -0.460 eV/atom

---

La3Ni13B2
Space group P6/mmm (No. 191), 18 atoms in the conventional cell
Cell: a = 5.062 Å, c = 10.938 Å
La ×1 at 0.0000 0.0000 0.0000; neighbours 12 Ni at 2.91 Å, 6 B at 2.92 Å, 8 La at 3.60–5.06 Å
La ×2 at 0.0000 0.0000 0.6711; neighbours 18 Ni at 2.93–3.32 Å, 8 La at 3.60–5.06 Å
Ni ×3 at 0.5000 0.5000 0.5000; neighbours 8 Ni at 2.47–2.53 Å, 4 La at 3.15 Å
Ni ×4 at 0.6667 0.3333 0.6817; neighbours 9 Ni at 2.47–2.92 Å, 3 La at 2.93 Å
Ni ×6 at 0.5000 0.5000 0.8679; neighbours 2 B at 2.05 Å, 7 Ni at 2.51–2.89 Å, 4 La at 2.91–3.32 Å
B ×2 at 0.6667 0.3333 0.0000; neighbours 6 Ni at 2.05 Å, 3 La at 2.92 Å
Volume 242.8 Å³ per formula unit, formation energy -0.346 eV/atom